## Relaxed crystal structures (calculated, ±0.03 eV per atom)

### Tl2Nb3Br9
Space group C2/m (No. 12), 56 atoms in the conventional cell
Cell: a = 11.080 Å, b = 16.204 Å, c = 9.921 Å, β = 117.27 °
Nb ×4 at 0.6036 0.5000 0.8681; neighbours 5 Br at 2.59–2.77 Å
Nb ×8 at 0.6310 0.4091 0.1400; neighbours 5 Br at 2.59–2.81 Å
Tl ×8 at 0.9038 0.3450 0.6678; neighbours 6 Br at 3.16–3.57 Å
Br ×4 at 0.8242 0.5000 0.3419; neighbours 2 Nb at 2.61 Å
Br ×4 at 0.0000 0.7777 0.0000; neighbours 2 Nb at 2.59 Å, 2 Tl at 3.57 Å
Br ×8 at 0.9660 0.1113 0.6698; neighbours 2 Nb at 2.59 Å
Br ×8 at 0.8058 0.2857 0.3269; neighbours 1 Nb at 2.81 Å, 3 Tl at 3.16–3.34 Å
Br ×8 at 0.7843 0.3876 0.0090; neighbours 2 Nb at 2.59 Å, 1 Tl at 3.54 Å
Br ×4 at 0.7441 0.5000 0.6983; neighbours 1 Nb at 2.77 Å, 2 Tl at 3.17 Å
Volume 395.8 Å³ per formula unit, formation energy −14.09 eV per formula unit

### NdBr3
Space group Cmcm (No. 63), 16 atoms in the conventional cell
Cell: a = 4.099 Å, b = 12.581 Å, c = 9.065 Å
Nd ×4 at 0.0000 0.2430 0.2500; neighbours 8 Br at 2.89–3.11 Å
Br ×8 at 0.5000 0.3548 0.4351; neighbours 3 Nd at 3.00–3.11 Å
Br ×4 at 0.0000 0.4187 0.7500; neighbours 2 Nd at 2.89 Å
Volume 116.9 Å³ per formula unit, formation energy −8.72 eV per formula unit

### Nd3Br
Space group P-1 (No. 2), 8 atoms in the conventional cell
Cell: a = 5.905 Å, b = 5.981 Å, c = 7.165 Å, α = 74.91 °, β = 87.80 °, γ = 74.15 °
Nd ×2 at 0.2392 0.9742 0.3801; neighbours 3 Br at 3.07–3.26 Å
Nd ×2 at 0.3017 0.8266 0.9314; neighbours 2 Br at 3.07 Å
Nd ×2 at 0.1561 0.3961 0.7357; neighbours 3 Br at 3.00–3.16 Å
Br ×2 at 0.6299 0.5500 0.6747; neighbours 8 Nd at 3.00–3.26 Å
Volume 117.4 Å³ per formula unit, formation energy −2.36 eV per formula unit

### NdBr2
Space group Pnma (No. 62), 12 atoms in the conventional cell
Cell: a = 7.004 Å, b = 4.001 Å, c = 13.723 Å
Nd ×4 at 0.7174 0.2500 0.4984; neighbours 6 Br at 2.95–3.00 Å
Br ×4 at 0.5779 0.2500 0.1197; neighbours 3 Nd at 2.97–3.00 Å
Br ×4 at 0.4099 0.2500 0.6459; neighbours 3 Nd at 2.95 Å
Volume 96.1 Å³ per formula unit, formation energy −5.70 eV per formula unit

### Nd2Br2O
Space group Cm (No. 8), 10 atoms in the conventional cell
Cell: a = 6.809 Å, b = 3.931 Å, c = 10.232 Å, β = 102.99 °
Nd ×2 at 0.8452 0.5000 0.1342; neighbours 3 O at 2.38 Å, 3 Br at 2.98 Å
Nd ×2 at 0.0777 0.5000 0.8360; neighbours 1 O at 2.27 Å, 3 Br at 3.00 Å
Br ×2 at 0.8447 0.0000 0.6392; neighbours 3 Nd at 3.00 Å
Br ×2 at 0.0771 0.0000 0.3274; neighbours 3 Nd at 2.98 Å
O ×2 at 0.6545 0.0000 0.0632; neighbours 4 Nd at 2.27–2.38 Å
Volume 133.5 Å³ per formula unit, formation energy −12.10 eV per formula unit

### NdBrO
Space group P4/nmm (No. 129), 6 atoms in the conventional cell, origin choice 2
Cell: a = 3.998 Å, c = 7.505 Å
Nd ×2 at 0.7500 0.7500 0.8429; neighbours 4 O at 2.32 Å, 6 Br at 3.20–3.86 Å
Br ×2 at 0.2500 0.2500 0.6428; neighbours 6 Nd at 3.20–3.86 Å
O ×2 at 0.7500 0.2500 0.0000; neighbours 4 Nd at 2.32 Å
Volume 60.0 Å³ per formula unit, formation energy −9.76 eV per formula unit

### NdBrO2
Space group P2_1/m (No. 11), 8 atoms in the conventional cell
Cell: a = 5.063 Å, b = 4.330 Å, c = 6.627 Å, β = 106.50 °
Nd ×2 at 0.1939 0.2500 0.3434; neighbours 7 O at 2.36–2.72 Å, 4 Br at 2.98–3.65 Å
Br ×2 at 0.2215 0.2500 0.9000; neighbours 4 Nd at 2.98–3.65 Å
O ×2 at 0.7543 0.2500 0.4571; neighbours 1 O at 1.49 Å, 4 Nd at 2.51–2.72 Å
O ×2 at 0.6134 0.2500 0.6269; neighbours 1 O at 1.49 Å, 3 Nd at 2.36–2.40 Å
Volume 69.7 Å³ per formula unit, formation energy −9.12 eV per formula unit

### Rb7Nd11Te12Br16O36
Space group I4/mcm (No. 140), 328 atoms in the conventional cell
Cell: a = 15.996 Å, c = 26.040 Å
Rb ×4 at 0.0000 0.5000 0.2500; neighbours 12 O at 2.77–3.15 Å
Rb ×8 at 0.1188 0.6188 0.5000; neighbours 8 Br at 3.39–3.70 Å
Rb ×16 at 0.6242 0.6285 0.0000; neighbours 8 Br at 3.42–3.60 Å
Nd ×4 at 0.0000 0.0000 0.2500; neighbours 8 O at 2.41 Å
Nd ×16 at 0.1224 0.3776 0.3646; neighbours 5 O at 2.35–3.30 Å, 4 Br at 3.11–3.15 Å
Nd ×16 at 0.0000 0.2571 0.2500; neighbours 10 O at 2.41–2.79 Å
Nd ×8 at 0.2500 0.2500 0.2500; neighbours 10 O at 2.51–2.64 Å
Te ×32 at 0.1219 0.1424 0.3423; neighbours 3 O at 1.86–1.89 Å
Te ×16 at 0.1189 0.3811 0.1689; neighbours 3 O at 1.88 Å
Br ×8 at 0.0000 0.5000 0.4207; neighbours 2 Nd at 3.13 Å, 2 Rb at 3.39 Å
Br ×32 at 0.0055 0.2555 0.4235; neighbours 1 Nd at 3.11 Å, 3 Rb at 3.42–3.60 Å
Br ×8 at 0.0000 0.0000 0.4212; neighbours 4 Rb at 3.52 Å
Br ×16 at 0.2455 0.2545 0.4210; neighbours 1 Nd at 3.15 Å, 3 Rb at 3.47–3.70 Å
O ×32 at 0.1253 0.2527 0.3162; neighbours 1 Te at 1.89 Å, 3 Nd at 2.36–2.64 Å
O ×32 at 0.0305 0.1238 0.2993; neighbours 1 Te at 1.86 Å, 2 Nd at 2.41–2.54 Å
O ×32 at 0.0038 0.3672 0.1815; neighbours 1 Te at 1.88 Å, 2 Nd at 2.35–2.51 Å, 1 Rb at 2.77 Å
O ×32 at 0.2141 0.1199 0.2994; neighbours 1 Te at 1.88 Å, 2 Nd at 2.41–2.51 Å
O ×16 at 0.1389 0.3611 0.2388; neighbours 1 Te at 1.88 Å, 4 Nd at 2.53–3.30 Å, 1 Rb at 3.15 Å
Volume 1665.8 Å³ per formula unit, formation energy −184.18 eV per formula unit